# Crystal structure (computed, machine-learned potential, ±0.03 eV per atom)

### Na8Mn2Zr3Ti3Si8O34F2
Space group P1 (No. 1), 60 atoms in the conventional cell
Cell: a = 5.499 Å, b = 7.047 Å, c = 17.894 Å, α = 90.18 °, β = 94.92 °, γ = 90.20 °
Na ×1 at 0.6304 0.6059 0.4270
Na ×1 at 0.8765 0.6141 0.0664
Na ×1 at 0.3665 0.3867 0.5677
Na ×1 at 0.1255 0.3930 0.9268
Na ×1 at 0.7535 0.8345 0.2444
Na ×1 at 0.2452 0.1672 0.7500
Na ×1 at 0.2623 0.6054 0.2504
Na ×1 at 0.7519 0.3928 0.7534
Zr ×1 at 0.6264 0.1207 0.4241
Zr ×1 at 0.8816 0.1189 0.0724
Zr ×1 at 0.3755 0.8789 0.5746
Ti ×1 at 0.2491 0.1098 0.2490
Ti ×1 at 0.7354 0.8918 0.7527
Ti ×1 at 0.1153 0.8784 0.9229
Mn ×1 at 0.7567 0.3566 0.2486
Mn ×1 at 0.2501 0.6396 0.7504
Si ×1 at 0.1201 0.3875 0.3959
Si ×1 at 0.3892 0.3844 0.1023
Si ×1 at 0.8843 0.6151 0.6064
Si ×1 at 0.6076 0.6184 0.8979
Si ×1 at 0.1135 0.8414 0.3954
Si ×1 at 0.3807 0.8397 0.1025
Si ×1 at 0.8821 0.1598 0.6078
Si ×1 at 0.6015 0.1557 0.8985
O ×1 at 0.3466 0.9148 0.4509
O ×1 at 0.1468 0.9061 0.0476
O ×1 at 0.6492 0.0915 0.5521
O ×1 at 0.8454 0.0837 0.9484
O ×1 at 0.1285 0.9174 0.3110
O ×1 at 0.3511 0.9135 0.1873
O ×1 at 0.8548 0.0844 0.6919
O ×1 at 0.6184 0.0877 0.8120
O ×1 at 0.3696 0.3228 0.4418
O ×1 at 0.1396 0.3231 0.0558
O ×1 at 0.6352 0.6759 0.5599
O ×1 at 0.8630 0.6875 0.9402
O ×1 at 0.8871 0.3241 0.4387
O ×1 at 0.6267 0.3258 0.0611
O ×1 at 0.1212 0.6727 0.5643
O ×1 at 0.3662 0.6929 0.9350
O ×1 at 0.5517 0.1249 0.3128
O ×1 at 0.9428 0.1450 0.1872
O ×1 at 0.4382 0.8564 0.6899
O ×1 at 0.0390 0.8773 0.8227
O ×1 at 0.0928 0.3121 0.3095
O ×1 at 0.4176 0.3051 0.1883
O ×1 at 0.9161 0.6980 0.6923
O ×1 at 0.5847 0.6830 0.8098
O ×1 at 0.1462 0.6151 0.3902
O ×1 at 0.3778 0.6122 0.1105
O ×1 at 0.8747 0.3874 0.6154
O ×1 at 0.6158 0.3869 0.8966
O ×1 at 0.8554 0.8931 0.4243
O ×1 at 0.6435 0.9009 0.0796
O ×1 at 0.1424 0.0992 0.5826
O ×1 at 0.3416 0.0894 0.9239
O ×1 at 0.6462 0.5389 0.3021
O ×1 at 0.1351 0.4581 0.8025
F ×1 at 0.9066 0.5660 0.1865
F ×1 at 0.4012 0.4311 0.6877
Volume 690.8 Å³ per formula unit, formation energy -181.53 eV per formula unit